Relaxed crystal structures (computed, from a machine-learned potential, ±0.05 eV per atom)

Ca3PN
Space group Pm-3m (No. 221), 5 atoms in the conventional cell
Cell: a = 4.696 Å
Ca ×3; neighbours 2 N at 2.35 Å, 4 P at 3.32 Å
P ×1; neighbours 12 Ca at 3.32 Å
N ×1; neighbours 6 Ca at 2.35 Å
Volume 103.5 Å³ per formula unit, formation energy -5.63 eV per formula unit

K2NdP5O15
Space group Cc (No. 9), 92 atoms in the conventional cell
Cell: a = 8.374 Å, b = 11.466 Å, c = 13.219 Å, β = 90.74 °
K ×4; neighbours 10 O at 2.61–3.33 Å
K ×4; neighbours 10 O at 2.72–3.49 Å
Nd ×4; neighbours 8 O at 2.33–2.61 Å
P ×4; neighbours 4 O at 1.47–1.61 Å
P ×4; neighbours 4 O at 1.47–1.61 Å
P ×4; neighbours 4 O at 1.48–1.60 Å
P ×4; neighbours 4 O at 1.49–1.58 Å
P ×4; neighbours 4 O at 1.48–1.61 Å
O ×4; neighbours 1 P at 1.48 Å, 1 Nd at 2.39 Å, 1 K at 3.49 Å
O ×4; neighbours 1 P at 1.49 Å, 1 Nd at 2.61 Å, 2 K at 2.86–3.01 Å
O ×4; neighbours 2 P at 1.60 Å, 1 K at 3.08 Å
O ×4; neighbours 2 P at 1.58–1.61 Å, 1 K at 2.94 Å
O ×4; neighbours 2 P at 1.57 Å
O ×4; neighbours 1 P at 1.47 Å, 2 K at 2.75–2.87 Å
O ×4; neighbours 1 P at 1.49 Å, 1 Nd at 2.43 Å, 2 K at 3.08–3.15 Å
O ×4; neighbours 1 P at 1.49 Å, 1 Nd at 2.41 Å, 2 K at 2.99–3.03 Å
O ×4; neighbours 1 P at 1.48 Å, 1 Nd at 2.46 Å, 1 K at 2.80 Å
O ×4; neighbours 1 P at 1.48 Å, 1 Nd at 2.33 Å, 1 K at 3.33 Å
O ×4; neighbours 1 P at 1.47 Å, 2 K at 2.61–2.72 Å
O ×4; neighbours 2 P at 1.59–1.61 Å, 1 K at 3.08 Å
O ×4; neighbours 1 P at 1.48 Å, 1 Nd at 2.52 Å, 2 K at 3.05–3.33 Å
O ×4; neighbours 1 P at 1.49 Å, 1 Nd at 2.47 Å, 1 K at 2.96 Å
O ×4; neighbours 2 P at 1.58–1.60 Å, 1 K at 3.21 Å
Volume 317.3 Å³ per formula unit, formation energy -62.72 eV per formula unit

Sn2H41Si2C16O3
Space group C2/c (No. 15), 512 atoms in the conventional cell
Cell: a = 17.338 Å, b = 18.392 Å, c = 17.698 Å, β = 110.41 °
Volume 661.2 Å³ per formula unit, formation energy -16.15 eV per formula unit

* * *

Relaxed crystal structures (±0.05 eV/atom)

### GdEr3Mn8
Space group P3m1 (No. 156), 12 atoms in the conventional cell
Cell: a = 5.402 Å, c = 8.601 Å
Gd ×1 at 0.0000 0.0000 0.5627; neighbours 12 Mn at 3.12–3.17 Å, 4 Er at 3.24–3.30 Å
Er ×1 at 0.6667 0.3333 0.4363; neighbours 12 Mn at 3.13–3.17 Å, 1 Er at 3.22 Å, 3 Gd at 3.30 Å
Er ×1 at 0.6667 0.3333 0.0622; neighbours 12 Mn at 3.09–3.16 Å, 4 Er at 3.22–3.29 Å
Er ×1 at 0.0000 0.0000 0.9393; neighbours 12 Mn at 3.08–3.16 Å, 1 Gd at 3.24 Å, 3 Er at 3.29 Å
Mn ×1 at 0.3333 0.6667 0.4994; neighbours 6 Mn at 2.67 Å, 3 Er at 3.17 Å, 3 Gd at 3.17 Å
Mn ×1 at 0.3333 0.6667 0.9998; neighbours 6 Mn at 2.64 Å, 6 Er at 3.16 Å
Mn ×3 at 0.5007 0.0015 0.7522; neighbours 6 Mn at 2.64–2.71 Å, 4 Er at 3.09–3.14 Å, 2 Gd at 3.15 Å
Mn ×3 at 0.1663 0.3327 0.2479; neighbours 6 Mn at 2.65–2.71 Å, 5 Er at 3.08–3.15 Å, 1 Gd at 3.12 Å
Volume 217.3 Å³ per formula unit, formation energy −0.027 eV/atom
Same arrangement of atoms: Nb3Cr8Al, Ta3Fe8Al, Be8NbCr3, Zr3TiMn8

### C3AsNS3F11
Space group P2_1/c (No. 14), 76 atoms in the conventional cell
Cell: a = 15.008 Å, b = 5.684 Å, c = 14.493 Å, β = 113.88 °
As ×4 at 0.1734 0.8988 0.4529; neighbours 6 F at 1.71–1.75 Å
C ×4 at 0.7214 0.7039 0.7584; neighbours 1 N at 1.28 Å, 1 C at 1.52 Å, 1 S at 1.74 Å
C ×4 at 0.6121 0.6647 0.7207; neighbours 2 F at 1.33 Å, 2 C at 1.52–1.55 Å
C ×4 at 0.5540 0.7693 0.6146; neighbours 3 F at 1.32 Å, 1 C at 1.55 Å
S ×4 at 0.7681 0.9509 0.8333; neighbours 1 C at 1.74 Å, 1 S at 2.02 Å
S ×4 at 0.9095 0.8985 0.8599; neighbours 2 S at 2.02–2.08 Å
S ×4 at 0.8894 0.5928 0.7747; neighbours 1 N at 1.61 Å, 1 S at 2.08 Å
N ×4 at 0.7737 0.5565 0.7360; neighbours 1 C at 1.28 Å, 1 S at 1.61 Å
F ×4 at 0.5937 0.4346 0.7173; neighbours 1 C at 1.33 Å
F ×4 at 0.5797 0.7692 0.7845; neighbours 1 C at 1.34 Å
F ×4 at 0.5827 0.6726 0.5483; neighbours 1 C at 1.32 Å
F ×4 at 0.5691 0.0000 0.6173; neighbours 1 C at 1.33 Å
F ×4 at 0.4601 0.7294 0.5876; neighbours 1 C at 1.32 Å
F ×4 at 0.2301 0.0027 0.3794; neighbours 1 As at 1.72 Å
F ×4 at 0.1121 0.7939 0.5241; neighbours 1 As at 1.74 Å
F ×4 at 0.2651 0.0021 0.5607; neighbours 1 As at 1.71 Å
F ×4 at 0.1103 0.1586 0.4372; neighbours 1 As at 1.72 Å
F ×4 at 0.0783 0.7900 0.3445; neighbours 1 As at 1.75 Å
F ×4 at 0.2311 0.6339 0.4662; neighbours 1 As at 1.71 Å
Volume 282.6 Å³ per formula unit, formation energy −1.385 eV/atom

### Al2SiO6
Space group Pnma (No. 62), 36 atoms in the conventional cell
Cell: a = 8.909 Å, b = 8.391 Å, c = 4.628 Å
Al ×8 at 0.3725 0.9161 0.4041; neighbours 6 O at 1.84–1.91 Å
Si ×4 at 0.5607 0.7500 0.9013; neighbours 4 O at 1.64 Å
O ×4 at 0.4755 0.7500 0.2143; neighbours 1 Si at 1.64 Å, 2 Al at 1.89 Å
O ×4 at 0.2424 0.7500 0.5362; neighbours 1 Si at 1.64 Å, 2 Al at 1.91 Å
O ×8 at 0.5079 0.9085 0.7190; neighbours 1 Si at 1.64 Å, 2 Al at 1.89 Å
O ×8 at 0.2466 0.9364 0.0916; neighbours 2 Al at 1.84 Å
Volume 86.5 Å³ per formula unit, formation energy −2.684 eV/atom